## Crystal structure (computed, ±1.2 kcal/mol per atom)

Hf4C3N
Space group R-3m (No. 166), 24 atoms in the conventional cell
Cell: a = 3.260 Å, c = 31.907 Å
Hf ×6 at 0.6667 0.3333 0.4588; neighbours 6 C at 2.30–2.34 Å, 12 Hf at 3.24–3.26 Å
Hf ×6 at 0.0000 0.0000 0.6240; neighbours 3 C at 2.26 Å, 3 N at 2.32 Å, 3 Hf at 3.24 Å
C ×6 at 0.3333 0.6667 0.4151; neighbours 6 Hf at 2.26–2.34 Å
C ×3 at 0.0000 0.0000 0.5000; neighbours 6 Hf at 2.30 Å
N ×3 at 0.6667 0.3333 0.3333; neighbours 6 Hf at 2.32 Å
Volume 97.9 Å³ per formula unit, formation energy -249 kcal/mol